Crystal structures (computed, ±5 kJ/mol per atom)

Cd3S3O20
Space group P1 (No. 1), 52 atoms in the conventional cell
Cell: a = 8.974 Å, b = 9.147 Å, c = 9.644 Å, α = 88.58 °, β = 79.08 °, γ = 85.88 °
Cd ×1 at 0.2433 0.0587 0.9917; neighbours 4 O at 2.14–2.16 Å
Cd ×1 at 0.7652 0.9392 0.0330; neighbours 4 O at 2.15–2.20 Å
Cd ×1 at 0.4944 0.5316 0.2551; neighbours 4 O at 2.14–2.18 Å
Cd ×1 at 0.0646 0.7396 0.5000; neighbours 5 O at 2.17–2.56 Å
Cd ×1 at 0.5439 0.4806 0.7332; neighbours 5 O at 2.15–2.61 Å
Cd ×1 at 0.9696 0.2438 0.5165; neighbours 4 O at 2.15–2.18 Å
S ×1 at 0.2437 0.4630 0.5507; neighbours 4 O at 1.46–1.51 Å
S ×1 at 0.7556 0.5377 0.4592; neighbours 4 O at 1.46–1.50 Å
S ×1 at 0.4803 0.7466 0.0042; neighbours 4 O at 1.46–1.48 Å
S ×1 at 0.9560 0.9794 0.2611; neighbours 4 O at 1.46–1.49 Å
S ×1 at 0.5331 0.2611 0.9992; neighbours 4 O at 1.46–1.48 Å
S ×1 at 0.0306 0.0157 0.7449; neighbours 4 O at 1.47 Å
O ×1 at 0.1906 0.3326 0.4941; neighbours 1 S at 1.47 Å, 1 Cd at 2.17 Å
O ×1 at 0.3645 0.4162 0.6268; neighbours 1 S at 1.46 Å, 1 Cd at 2.19 Å
O ×1 at 0.9049 0.5971 0.4338; neighbours 1 S at 1.46 Å, 1 Cd at 2.19 Å
O ×1 at 0.7092 0.5215 0.3226; neighbours 1 S at 1.47 Å, 1 Cd at 2.14 Å
O ×1 at 0.3011 0.5636 0.4292; neighbours 1 S at 1.51 Å, 2 Cd at 2.18–2.56 Å
O ×1 at 0.1185 0.5500 0.6387; neighbours 1 S at 1.47 Å, 1 Cd at 2.25 Å
O ×1 at 0.6408 0.6276 0.5560; neighbours 1 S at 1.47 Å, 1 Cd at 2.23 Å
O ×1 at 0.7654 0.3907 0.5310; neighbours 1 S at 1.50 Å, 2 Cd at 2.18–2.61 Å
O ×1 at 0.4307 0.8979 0.9720; neighbours 1 S at 1.47 Å, 1 Cd at 2.14 Å
O ×1 at 0.0222 0.0343 0.1174; neighbours 1 S at 1.49 Å, 1 Cd at 2.14 Å
O ×1 at 0.6115 0.1316 0.0508; neighbours 1 S at 1.46 Å, 1 Cd at 2.15 Å
O ×1 at 0.9405 0.9185 0.8459; neighbours 1 S at 1.47 Å, 1 Cd at 2.16 Å
O ×1 at 0.3835 0.6952 0.1347; neighbours 1 S at 1.47 Å, 1 Cd at 2.17 Å
O ×1 at 0.0647 0.8695 0.3065; neighbours 1 S at 1.47 Å, 1 Cd at 2.19 Å
O ×1 at 0.5915 0.2828 0.8469; neighbours 1 S at 1.48 Å, 1 Cd at 2.15 Å
O ×1 at 0.9401 0.1540 0.7288; neighbours 1 S at 1.47 Å, 1 Cd at 2.16 Å
O ×1 at 0.6389 0.7445 0.0285; neighbours 1 S at 1.48 Å, 1 Cd at 2.18 Å
O ×1 at 0.8137 0.9150 0.2477; neighbours 1 S at 1.47 Å, 1 Cd at 2.20 Å
O ×1 at 0.3675 0.2437 0.0227; neighbours 1 S at 1.48 Å, 1 Cd at 2.15 Å
O ×1 at 0.1720 0.0456 0.7908; neighbours 1 S at 1.47 Å, 1 Cd at 2.16 Å
O ×1 at 0.4720 0.6530 0.8861; neighbours 1 S at 1.46 Å, 1 Cd at 2.16 Å
O ×1 at 0.9213 0.1025 0.3585; neighbours 1 S at 1.46 Å, 1 Cd at 2.15 Å
O ×1 at 0.5592 0.3905 0.0754; neighbours 1 S at 1.46 Å, 1 Cd at 2.15 Å
O ×1 at 0.0703 0.9457 0.6048; neighbours 1 S at 1.48 Å, 1 Cd at 2.17 Å
O ×1 at 0.1195 0.6750 0.9632; neighbours 1 O at 1.21 Å
O ×1 at 0.3118 0.0678 0.2922; neighbours 1 O at 1.21 Å
O ×1 at 0.9069 0.3287 0.0042; neighbours 1 O at 1.21 Å
O ×1 at 0.7364 0.9304 0.6028; neighbours 1 O at 1.21 Å
O ×1 at 0.1600 0.4609 0.1989; neighbours 1 O at 1.20 Å
O ×1 at 0.4110 0.8755 0.5813; neighbours 1 O at 1.20 Å
O ×1 at 0.8141 0.5346 0.8054; neighbours 1 O at 1.20 Å
O ×1 at 0.5541 0.1582 0.4768; neighbours 1 O at 1.20 Å
O ×1 at 0.0829 0.3580 0.2288; neighbours 1 O at 1.20 Å
O ×1 at 0.3474 0.7807 0.6533; neighbours 1 O at 1.20 Å
O ×1 at 0.8408 0.6595 0.7734; neighbours 1 O at 1.20 Å
O ×1 at 0.5618 0.2286 0.3688; neighbours 1 O at 1.20 Å
O ×1 at 0.9948 0.6706 0.0362; neighbours 1 O at 1.21 Å
O ×1 at 0.4023 0.9656 0.3009; neighbours 1 O at 1.21 Å
O ×1 at 0.0367 0.3377 0.9440; neighbours 1 O at 1.21 Å
O ×1 at 0.6551 0.9495 0.7165; neighbours 1 O at 1.21 Å
Volume 387.6 Å³ per formula unit, formation energy -2680 kJ/mol

---

GdH2
Space group Fm-3m (No. 225), 12 atoms in the conventional cell
Cell: a = 5.252 Å
Gd ×4 at 0.0000 0.5000 0.0000; neighbours 8 H at 2.27 Å
H ×8 at 0.7500 0.2500 0.7500; neighbours 4 Gd at 2.27 Å
Volume 36.2 Å³ per formula unit, formation energy -209 kJ/mol
Same arrangement of atoms: ZrH2, UO2, CaCl2, Na2S

---

Cu2H18N7F2
Space group C2 (No. 5), 116 atoms in the conventional cell
Cell: a = 17.200 Å, b = 5.583 Å, c = 10.298 Å, β = 91.95 °
Cu ×2 at 0.0000 0.4113 0.5000; neighbours 2 N at 1.88 Å
Cu ×2 at 0.0000 0.9158 0.5000; neighbours 2 N at 1.90 Å
Cu ×4 at 0.8104 0.1540 0.0199; neighbours 3 N at 1.93–2.33 Å
H ×4 at 0.8820 0.5143 0.6070; neighbours 1 N at 1.03 Å
H ×4 at 0.8656 0.2592 0.5264; neighbours 1 N at 1.03 Å
H ×4 at 0.8672 0.5181 0.4457; neighbours 1 N at 1.03 Å
H ×4 at 0.9730 0.8049 0.7227; neighbours 1 N at 1.03 Å
H ×4 at 0.5240 0.5558 0.7275; neighbours 1 N at 1.02 Å
H ×4 at 0.5703 0.3029 0.7007; neighbours 1 N at 1.03 Å
H ×4 at 0.8091 0.3464 0.2409; neighbours 1 N at 1.02 Å
H ×4 at 0.8093 0.0491 0.2522; neighbours 1 N at 1.02 Å
H ×4 at 0.7285 0.1930 0.2151; neighbours 1 N at 1.02 Å
H ×4 at 0.7665 0.1997 0.7855; neighbours 1 N at 1.03 Å
H ×4 at 0.8502 0.0605 0.7992; neighbours 1 N at 1.02 Å
H ×4 at 0.8467 0.3563 0.8110; neighbours 1 N at 1.02 Å
H ×4 at 0.9435 0.8176 0.0625; neighbours 1 N at 1.01 Å
H ×4 at 0.8829 0.7296 0.9460; neighbours 1 N at 1.02 Å
H ×4 at 0.8609 0.7037 0.1018; neighbours 1 N at 1.02 Å
H ×4 at 0.6927 0.3682 0.5446; neighbours 1 N at 1.02 Å
H ×4 at 0.6663 0.3557 0.3896; neighbours 1 N at 1.02 Å
H ×4 at 0.7412 0.5169 0.4351; neighbours 1 N at 1.01 Å
N ×4 at 0.8923 0.4250 0.5222; neighbours 3 H at 1.03 Å, 1 Cu at 1.88 Å
N ×4 at 0.5190 0.3942 0.6829; neighbours 3 H at 1.02–1.03 Å, 1 Cu at 1.90 Å
N ×4 at 0.7872 0.1914 0.2012; neighbours 3 H at 1.02 Å, 1 Cu at 1.93 Å
N ×4 at 0.8193 0.2004 0.8346; neighbours 3 H at 1.02 Å, 1 Cu at 1.94 Å
N ×4 at 0.8864 0.8098 0.0351; neighbours 3 H at 1.01 Å, 1 Cu at 2.33 Å
N ×4 at 0.5032 0.8022 0.9472; neighbours 1 N at 1.10 Å
N ×4 at 0.6874 0.4656 0.4613; neighbours 3 H at 1.01 Å
F ×4 at 0.8310 0.6725 0.2991
F ×4 at 0.8792 0.6821 0.7614
Volume 247.1 Å³ per formula unit, formation energy -1396 kJ/mol

---

Sm
Space group Fm-3m (No. 225), 4 atoms in the conventional cell
Cell: a = 5.039 Å
Sm ×4 at 0.0000 0.0000 0.0000; neighbours 12 Sm at 3.56 Å
Volume 32.0 Å³ per formula unit, formation energy 1 kJ/mol
Same arrangement of atoms: Dy, Tm, Ru, Gd

---

Na4EuSi2Te6
Space group C2 (No. 5), 26 atoms in the conventional cell
Cell: a = 7.600 Å, b = 13.141 Å, c = 8.385 Å, β = 107.65 °
Na ×2 at 0.5000 0.1666 0.0000; neighbours 6 Te at 3.18–3.37 Å
Na ×2 at 0.5000 0.8310 0.0000; neighbours 6 Te at 3.20–3.35 Å
Na ×2 at 0.5000 0.5022 0.0000; neighbours 6 Te at 3.19–3.38 Å
Na ×2 at 0.5000 0.3337 0.5000; neighbours 6 Te at 3.23–3.26 Å, 3 Eu at 4.38 Å
Eu ×2 at 0.5000 0.6668 0.5000; neighbours 6 Te at 3.27 Å, 3 Na at 4.38 Å
Si ×4 at 0.4520 0.9998 0.3535; neighbours 1 Si at 2.34 Å, 3 Te at 2.50 Å
Te ×4 at 0.7324 0.9978 0.2569; neighbours 1 Si at 2.50 Å, 4 Na at 3.20–3.38 Å, 1 Eu at 3.27 Å
Te ×4 at 0.2657 0.1578 0.2560; neighbours 1 Si at 2.51 Å, 4 Na at 3.18–3.35 Å, 1 Eu at 3.28 Å
Te ×4 at 0.2591 0.8444 0.2543; neighbours 1 Si at 2.51 Å, 4 Na at 3.19–3.37 Å, 1 Eu at 3.28 Å
Volume 399.0 Å³ per formula unit, formation energy -1174 kJ/mol

---

CsK2AlF6
Space group Fm-3m (No. 225), 40 atoms in the conventional cell
Cell: a = 9.025 Å
Cs ×4 at 0.0000 0.0000 0.5000; neighbours 6 F at 2.71 Å
K ×8 at 0.7500 0.2500 0.2500; neighbours 12 F at 3.22 Å
Al ×4 at 0.5000 0.0000 0.5000; neighbours 6 F at 1.80 Å
F ×24 at 0.6995 0.0000 0.5000; neighbours 1 Al at 1.80 Å, 1 Cs at 2.71 Å, 4 K at 3.22 Å
Volume 183.8 Å³ per formula unit, formation energy -3223 kJ/mol

---

Al2O3
Space group P1 (No. 1), 100 atoms in the conventional cell
Cell: a = 10.027 Å, b = 10.278 Å, c = 10.310 Å, α = 91.34 °, β = 93.09 °, γ = 90.11 °
Al: neighbours 4 to 6 O at 1.68–2.26 Å
O: neighbours 2 to 4 Al at 1.68–2.26 Å
Volume 53.0 Å³ per formula unit, formation energy -1574 kJ/mol

---

H7BrO3
Space group Cc (No. 9), 44 atoms in the conventional cell
Cell: a = 11.135 Å, b = 6.373 Å, c = 6.355 Å, β = 94.17 °
H ×4 at 0.1615 0.6516 0.5515; neighbours 1 O at 0.97 Å
H ×4 at 0.0527 0.7472 0.4152; neighbours 1 O at 0.97 Å
H ×4 at 0.0497 0.9596 0.1264; neighbours 1 O at 0.97 Å
H ×4 at 0.4122 0.4452 0.1534; neighbours 1 O at 0.98 Å
H ×4 at 0.3782 0.1575 0.7615; neighbours 1 O at 1.00 Å
H ×4 at 0.4725 0.2105 0.9633; neighbours 1 O at 1.02 Å
H ×4 at 0.0185 0.6647 0.7233; neighbours 1 O at 1.03 Å
Br ×4 at 0.2556 0.3104 0.5442
O ×4 at 0.0931 0.7462 0.5566; neighbours 2 H at 0.97 Å
O ×4 at 0.4859 0.3616 0.1553; neighbours 2 H at 0.97 Å
O ×4 at 0.4587 0.1197 0.8321; neighbours 3 H at 1.00–1.03 Å
Volume 112.4 Å³ per formula unit, formation energy -1048 kJ/mol

* * *

Lowest-energy products of mixtures of solids, 0 K

3 CdS + 2 Nd → 3 Cd + Nd2S3   -705 ± 30 kJ/mol
CuF2 + Be → Cu + BeF2   -495 ± 8 kJ/mol
LuBr3 + EuBr3: no products of lower energy found
4 VF5 + 5 Hf → 4 V + 5 HfF4   -3672 ± 60 kJ/mol
H2S + Sn → H2 + SnS   -47 ± 20 kJ/mol
YbCl3 + CoCl2: no products of lower energy found

* * *

3 CdS + 2 La = 3 Cd + La2S3   -738 ± 30 kJ/mol
DyBr3 + 3 Cs = Dy + 3 CsBr   -414 ± 13 kJ/mol
36 PdTe + 25 Ce2Te3 = 5 Ce10Te19 + 4 Pd9Te4   -229 ± 120 kJ/mol
ThF4 + HoF3: no products of lower energy found
PdS2 + 2 ThS2 = PdS + Th2S5   -14 ± 20 kJ/mol
SmBr3 + Nb: no products of lower energy found

* * *

2 CdS + Hf → 2 Cd + HfS2   -2.14 ± 0.17 eV
3 PbF2 + 2 Nd → 3 Pb + 2 NdF3   -14.33 ± 0.2 eV
PdI2 + ErI3: no products of lower energy found
Tb2Te3 + Hf: no products of lower energy found
Sb2S3 + 2 Er → 2 Sb + Er2S3   -10.45 ± 0.2 eV
3 TlCl + U → 3 Tl + UCl3   -2.87 ± 0.14 eV